## Relaxed crystal structure (calculated, ±0.03 eV per atom)

### Tl4Mo5O17
Space group P-1 (No. 2), 52 atoms in the conventional cell
Cell: a = 7.608 Å, b = 10.639 Å, c = 10.778 Å, α = 74.60 °, β = 80.23 °, γ = 80.10 °
Tl ×2 at 0.1054 0.0908 0.1872; neighbours 4 O at 2.63–2.94 Å
Tl ×2 at 0.2480 0.5746 0.9159; neighbours 7 O at 2.66–3.09 Å
Tl ×2 at 0.5747 0.2707 0.7805; neighbours 8 O at 2.67–3.14 Å
Tl ×2 at 0.6268 0.1851 0.4750; neighbours 7 O at 2.63–3.06 Å
Mo ×2 at 0.3993 0.9345 0.8264; neighbours 4 O at 1.72–1.88 Å
Mo ×2 at 0.1862 0.4768 0.5766; neighbours 6 O at 1.71–2.35 Å
Mo ×2 at 0.9278 0.7602 0.1773; neighbours 6 O at 1.71–2.25 Å
Mo ×2 at 0.1275 0.1803 0.5273; neighbours 6 O at 1.72–2.31 Å
Mo ×2 at 0.7916 0.5769 0.7241; neighbours 6 O at 1.72–2.33 Å
O ×2 at 0.0237 0.3899 0.4590; neighbours 4 Mo at 1.96–2.35 Å
O ×2 at 0.6762 0.1894 0.2230; neighbours 1 Mo at 1.76 Å, 2 Tl at 2.66 Å
O ×2 at 0.0097 0.1344 0.4268; neighbours 1 Mo at 1.72 Å, 2 Tl at 2.70–2.85 Å
O ×2 at 0.9679 0.4160 0.7230; neighbours 3 Mo at 1.99–2.15 Å
O ×2 at 0.2004 0.3059 0.8995; neighbours 1 Mo at 1.72 Å, 2 Tl at 2.92–3.00 Å
O ×2 at 0.6167 0.5074 0.8314; neighbours 1 Mo at 1.74 Å, 3 Tl at 2.80–2.94 Å
O ×2 at 0.7914 0.9324 0.1503; neighbours 2 Mo at 1.88–1.92 Å
O ×2 at 0.8819 0.2115 0.9311; neighbours 1 Mo at 1.71 Å, 2 Tl at 2.96–3.09 Å
O ×2 at 0.4809 0.8633 0.9723; neighbours 1 Mo at 1.72 Å, 1 Tl at 2.67 Å
O ×2 at 0.0974 0.3635 0.1816; neighbours 1 Mo at 1.72 Å, 2 Tl at 2.88–2.90 Å
O ×2 at 0.7118 0.4568 0.3308; neighbours 1 Mo at 1.71 Å, 2 Tl at 2.73–3.02 Å
O ×2 at 0.5849 0.9954 0.7227; neighbours 1 Mo at 1.75 Å, 3 Tl at 2.63–3.14 Å
O ×2 at 0.7464 0.7044 0.3650; neighbours 3 Mo at 1.87–2.31 Å, 1 Tl at 3.06 Å
O ×2 at 0.2895 0.0482 0.5759; neighbours 1 Mo at 1.73 Å, 2 Tl at 2.63–3.06 Å
O ×2 at 0.9702 0.1769 0.6756; neighbours 2 Mo at 1.82–2.17 Å, 2 Tl at 2.94–3.12 Å
O ×2 at 0.6917 0.7312 0.6211; neighbours 2 Mo at 1.84–2.06 Å, 1 Tl at 2.71 Å
O ×2 at 0.6907 0.4868 0.5782; neighbours 2 Mo at 1.75–2.33 Å, 1 Tl at 2.86 Å
Volume 410.8 Å³ per formula unit, formation energy -45.88 eV per formula unit

* * *

## Relaxed crystal structures (±4 kJ/mol per atom)

### Tl3Mo2O8
Space group P2_1 (No. 4), 26 atoms in the conventional cell
Cell: a = 5.757 Å, b = 14.030 Å, c = 5.894 Å, β = 110.78 °
Tl ×2; neighbours 6 O at 2.67–2.94 Å
Tl ×2; neighbours 6 O at 2.32–2.81 Å
Tl ×2; neighbours 9 O at 2.79–3.13 Å
Mo ×2; neighbours 4 O at 1.75–1.80 Å
Mo ×2; neighbours 4 O at 1.72–1.80 Å
O ×2; neighbours 1 Mo at 1.80 Å, 2 Tl at 2.32–2.84 Å
O ×2; neighbours 1 Mo at 1.80 Å, 3 Tl at 2.34–2.86 Å
O ×2; neighbours 1 Mo at 1.76 Å, 3 Tl at 2.55–3.03 Å
O ×2; neighbours 1 Mo at 1.80 Å, 3 Tl at 2.43–2.85 Å
O ×2; neighbours 1 Mo at 1.75 Å, 3 Tl at 2.94–3.13 Å
O ×2; neighbours 1 Mo at 1.72 Å, 1 Tl at 3.05 Å
O ×2; neighbours 1 Mo at 1.79 Å, 3 Tl at 2.33–2.90 Å
O ×2; neighbours 1 Mo at 1.77 Å, 3 Tl at 2.79–2.92 Å
Volume 222.5 Å³ per formula unit, formation energy -1862 kJ/mol

---

### Tl2Mo7O22
Space group C2/c (No. 15), 124 atoms in the conventional cell
Cell: a = 20.388 Å, b = 5.512 Å, c = 18.422 Å, β = 120.30 °
Tl ×8; neighbours 5 O at 2.64–2.88 Å
Mo ×8; neighbours 6 O at 1.69–2.40 Å
Mo ×8; neighbours 6 O at 1.70–2.43 Å
Mo ×4; neighbours 6 O at 1.72–2.22 Å
Mo ×8; neighbours 6 O at 1.70–2.35 Å
O ×8; neighbours 3 Mo at 1.92–2.22 Å
O ×8; neighbours 1 Mo at 1.70 Å, 1 Tl at 2.80 Å
O ×8; neighbours 1 Mo at 1.69 Å, 1 Tl at 2.73 Å
O ×8; neighbours 3 Mo at 1.84–2.22 Å
O ×8; neighbours 1 Mo at 1.70 Å, 1 Tl at 2.88 Å
O ×8; neighbours 2 Mo at 1.72–2.43 Å
O ×8; neighbours 2 Mo at 1.73–2.35 Å
O ×8; neighbours 1 Mo at 1.70 Å, 1 Tl at 2.80 Å
O ×8; neighbours 2 Mo at 1.71–2.40 Å
O ×8; neighbours 3 Mo at 1.92–2.23 Å
O ×8; neighbours 2 Mo at 1.91–1.94 Å, 1 Tl at 2.64 Å
Volume 446.9 Å³ per formula unit, formation energy -5627 kJ/mol

---

### Tl2U2Mo3O16
Space group Pna2_1 (No. 33), 92 atoms in the conventional cell
Cell: a = 20.134 Å, b = 8.266 Å, c = 9.587 Å
U ×4; neighbours 7 O at 1.79–2.42 Å
U ×4; neighbours 7 O at 1.79–2.37 Å
Tl ×4; neighbours 6 O at 2.80–3.11 Å
Tl ×4; neighbours 5 O at 2.82–3.12 Å
Mo ×4; neighbours 4 O at 1.71–1.80 Å
Mo ×4; neighbours 4 O at 1.74–1.77 Å
Mo ×4; neighbours 4 O at 1.72–1.80 Å
O ×4; neighbours 1 Mo at 1.78 Å, 1 U at 2.39 Å
O ×4; neighbours 1 Mo at 1.74 Å, 1 U at 2.37 Å
O ×4; neighbours 1 Mo at 1.78 Å, 1 U at 2.30 Å, 1 Tl at 3.11 Å
O ×4; neighbours 1 U at 1.79 Å, 1 Tl at 2.82 Å
O ×4; neighbours 1 Mo at 1.77 Å, 1 U at 2.33 Å
O ×4; neighbours 1 Mo at 1.72 Å, 1 Tl at 3.08 Å
O ×4; neighbours 1 Mo at 1.71 Å, 1 Tl at 3.10 Å
O ×4; neighbours 1 Mo at 1.80 Å, 1 U at 2.34 Å, 1 Tl at 2.80 Å
O ×4; neighbours 1 Mo at 1.77 Å, 1 U at 2.36 Å, 1 Tl at 3.10 Å
O ×4; neighbours 1 Mo at 1.77 Å, 1 U at 2.42 Å, 1 Tl at 2.91 Å
O ×4; neighbours 1 U at 1.80 Å, 1 Tl at 2.82 Å
O ×4; neighbours 1 Mo at 1.80 Å, 1 U at 2.33 Å, 1 Tl at 3.03 Å
O ×4; neighbours 1 Mo at 1.76 Å, 1 U at 2.34 Å
O ×4; neighbours 1 U at 1.79 Å, 1 Tl at 3.12 Å
O ×4; neighbours 1 Mo at 1.80 Å, 1 U at 2.36 Å, 1 Tl at 2.83 Å
O ×4; neighbours 1 U at 1.79 Å
Volume 398.9 Å³ per formula unit, formation energy -5096 kJ/mol

---

### TlYMo2O8
Space group Pnma (No. 62), 48 atoms in the conventional cell
Cell: a = 13.824 Å, b = 6.159 Å, c = 8.924 Å
Y ×4; neighbours 7 O at 2.27–2.41 Å
Tl ×4; neighbours 5 O at 2.78–2.89 Å
Mo ×4; neighbours 4 O at 1.73–1.79 Å
Mo ×4; neighbours 4 O at 1.76–1.78 Å
O ×4; neighbours 1 Mo at 1.73 Å
O ×4; neighbours 1 Mo at 1.76 Å, 1 Y at 2.29 Å
O ×4; neighbours 1 Mo at 1.77 Å, 1 Y at 2.41 Å, 1 Tl at 2.78 Å
O ×4; neighbours 1 Mo at 1.76 Å, 1 Y at 2.34 Å
O ×8; neighbours 1 Mo at 1.78 Å, 1 Y at 2.29 Å, 1 Tl at 2.88 Å
O ×8; neighbours 1 Mo at 1.79 Å, 1 Y at 2.27 Å, 1 Tl at 2.89 Å
Volume 190.0 Å³ per formula unit, formation energy -2719 kJ/mol

---

### UMo5O16
Space group C222 (No. 21), 88 atoms in the conventional cell
Cell: a = 14.355 Å, b = 19.646 Å, c = 4.101 Å
U ×4; neighbours 8 O at 2.05–2.46 Å
Mo ×4; neighbours 6 O at 1.69–2.41 Å
Mo ×8; neighbours 6 O at 1.70–2.40 Å
Mo ×8; neighbours 6 O at 1.70–2.40 Å
O ×8; neighbours 2 Mo at 1.86 Å
O ×4; neighbours 2 Mo at 1.95 Å, 1 U at 2.46 Å
O ×4; neighbours 2 Mo at 1.87 Å
O ×4; neighbours 2 Mo at 1.95 Å, 1 U at 2.46 Å
O ×4; neighbours 2 Mo at 1.87 Å
O ×8; neighbours 2 Mo at 1.97 Å, 1 U at 2.42 Å
O ×8; neighbours 2 Mo at 1.97 Å, 1 U at 2.40 Å
O ×8; neighbours 2 Mo at 1.70–2.40 Å
O ×8; neighbours 2 Mo at 1.70–2.40 Å
O ×4; neighbours 2 U at 2.05 Å
O ×4; neighbours 2 Mo at 1.69–2.41 Å
Volume 289.1 Å³ per formula unit, formation energy -4724 kJ/mol

---

### UMoO6
Space group P2_1/c (No. 14), 32 atoms in the conventional cell
Cell: a = 7.182 Å, b = 5.466 Å, c = 13.573 Å, β = 104.57 °
U ×4; neighbours 7 O at 1.77–2.48 Å
Mo ×4; neighbours 4 O at 1.76 Å
O ×4; neighbours 1 Mo at 1.76 Å, 1 U at 2.29 Å
O ×4; neighbours 2 U at 1.82–2.48 Å
O ×4; neighbours 1 U at 1.77 Å
O ×4; neighbours 1 Mo at 1.76 Å, 1 U at 2.34 Å
O ×4; neighbours 1 Mo at 1.76 Å, 1 U at 2.30 Å
O ×4; neighbours 1 Mo at 1.77 Å, 1 U at 2.34 Å
Volume 128.9 Å³ per formula unit, formation energy -2011 kJ/mol